## A3Al2Ge3O12 in Ia-3d (No. 230): A = Mg, Ca and Sr (computed, from a machine-learned potential, ±0.03 eV per atom)

compound      a (Å)   A–O distance (Å)  formation energy from the elements (eV per formula unit)
Mg3Al2Ge3O12  11.688  2.22              -54.59
Ca3Al2Ge3O12  12.072  2.35              -58.80
Sr3Al2Ge3O12  12.359  2.44              -57.23

## Ca3Q2O7 in Cmc2_1 (No. 36): Q = Cr, Mn, Fe and Co (±3 kJ/mol per atom)

compound  a (Å)   b (Å)  c (Å)  Q–O distance (Å)  formation energy from the elements (kJ/mol)
Ca3Cr2O7  19.159  5.312  5.271  1.84              -3168
Ca3Mn2O7  19.341  5.224  5.230  1.88              -3101
Ca3Fe2O7  19.059  5.349  5.301  1.88              -2786
Ca3Co2O7  19.430  5.140  5.184  1.85              -2485

## Ca3EN3 in P6_3/m (No. 176): E = Sc, Fe, Co, Ni and Cu (±5 kJ/mol per atom)

- Ca3ScN3: a 7.512 Å, c 4.999 Å, volume per formula unit 122.1 Å³, energy of formation -619 kJ/mol
- Ca3FeN3: a 7.179 Å, c 4.960 Å, volume per formula unit 110.7 Å³, energy of formation -509 kJ/mol
- Ca3CoN3: a 7.198 Å, c 4.949 Å, volume per formula unit 111.0 Å³, energy of formation -450 kJ/mol
- Ca3NiN3: a 7.120 Å, c 4.971 Å, volume per formula unit 109.1 Å³, energy of formation -382 kJ/mol
- Ca3CuN3: a 7.155 Å, c 4.986 Å, volume per formula unit 110.5 Å³, energy of formation -281 kJ/mol